## Relaxed crystal structures (calculated, ±3 kJ/mol per atom)

MgSc2S4
Space group Fd-3m (No. 227), 56 atoms in the conventional cell, origin choice 2
Cell: a = 10.605 Å
Mg ×8 at 0.8750 0.3750 0.8750
Sc ×16 at 0.0000 0.0000 0.0000
S ×32 at 0.2576 0.4924 0.9924
Volume 149.1 Å³ per formula unit, formation energy -1416 kJ/mol
Same arrangement of atoms: CuCr2Se4, Lu2MnSe4, MgGa2S4, Sc2MnS4

MgSc2S4
Space group Pnma (No. 62), 28 atoms in the conventional cell
Cell: a = 12.678 Å, b = 7.376 Å, c = 6.275 Å
Mg ×4 at 0.0986 0.2500 0.4222
Sc ×4 at 0.0000 0.0000 0.0000
Sc ×4 at 0.2338 0.7500 0.4959
S ×8 at 0.1722 0.9977 0.2257
S ×4 at 0.0747 0.7500 0.7487
S ×4 at 0.0892 0.2500 0.7970
Volume 146.7 Å³ per formula unit, formation energy -1371 kJ/mol

MgSc2S4
Space group Pnma (No. 62), 28 atoms in the conventional cell
Cell: a = 6.902 Å, b = 7.198 Å, c = 10.910 Å
Mg ×4 at 0.1263 0.7500 0.7866
Sc ×4 at 0.1086 0.2500 0.8141
Sc ×4 at 0.0154 0.7500 0.5015
S ×8 at 0.1068 0.0065 0.3389
S ×4 at 0.8475 0.7500 0.9328
S ×4 at 0.2839 0.2500 0.6085
Volume 135.5 Å³ per formula unit, formation energy -1204 kJ/mol

Mg2ScTi3S8
Space group R-3m (No. 166), 42 atoms in the conventional cell
Cell: a = 7.314 Å, c = 18.241 Å
Mg ×6 at 0.6667 0.3333 0.2066
Sc ×3 at 0.3333 0.6667 0.1667
Ti ×9 at 0.5000 0.0000 0.0000
S ×6 at 0.6667 0.3333 0.0742
S ×18 at 0.1766 0.3532 0.0781
Volume 281.7 Å³ per formula unit, formation energy -2256 kJ/mol
Same arrangement of atoms: Mg2MnTi3S8, Mg2La3WS8, Mg2V3MoS8, Mg2InTi3S8